GSbS, G = Co, Rh and Ir, space group P2_13 (No. 198) (calculated, from a machine-learned potential, ±0.7 kcal/mol per atom)

| compound | a (Å) | volume per formula unit (Å³) | G–S distance (Å) | energy of formation (kcal/mol) |
| --- | --- | --- | --- | --- |
| CoSbS | 5.810 | 49.0 | 2.33 | -33 |
| RhSbS | 6.009 | 54.2 | 2.44 | -48 |
| IrSbS | 6.021 | 54.6 | 2.44 | -40 |